# Crystal structures (computed, ±0.05 eV per atom)

LiMnP2O8
Space group P2_1/c (No. 14), 48 atoms in the conventional cell
Cell: a = 4.679 Å, b = 16.965 Å, c = 7.455 Å, β = 123.06 °
Li ×4 at 0.8586 0.1384 0.0550
Mn ×4 at 0.3076 0.1331 0.5449
P ×4 at 0.5935 0.2891 0.7918
P ×4 at 0.9942 0.4730 0.2347
O ×4 at 0.6879 0.8082 0.6630
O ×4 at 0.9437 0.3077 0.9994
O ×4 at 0.5163 0.3303 0.5966
O ×4 at 0.3351 0.9313 0.4128
O ×4 at 0.7049 0.5681 0.7474
O ×4 at 0.9118 0.9674 0.0169
O ×4 at 0.6117 0.1971 0.7716
O ×4 at 0.9857 0.5601 0.1880
Volume 124.0 Å³ per formula unit, formation energy -25.80 eV per formula unit

Na4Ge5O12
Space group P-3 (No. 147), 21 atoms in the conventional cell
Cell: a = 5.152 Å, c = 9.168 Å
Na ×2 at 0.0000 0.0000 0.3094
Na ×2 at 0.3333 0.6667 0.0976
Ge ×2 at 0.6667 0.3333 0.2110
Ge ×2 at 0.6667 0.3333 0.5226
Ge ×1 at 0.0000 0.0000 0.0000
O ×6 at 0.9173 0.6728 0.1219
O ×6 at 0.6008 0.5758 0.3800
Volume 210.7 Å³ per formula unit, formation energy -39.80 eV per formula unit

Zr5AgSb3
Space group P6_3/mcm (No. 193), 18 atoms in the conventional cell
Cell: a = 8.620 Å, c = 5.839 Å
Zr ×4 at 0.6667 0.3333 0.0000
Zr ×6 at 0.7195 0.7195 0.7500
Ag ×2 at 0.0000 0.0000 0.0000
Sb ×6 at 0.3790 0.3790 0.7500
Volume 187.9 Å³ per formula unit, formation energy -6.88 eV per formula unit

CrFeBi2O6
Space group R3 (No. 146), 30 atoms in the conventional cell
Cell: a = 5.530 Å, c = 13.640 Å
Cr ×3 at 0.0000 0.0000 0.2254
Fe ×3 at 0.6667 0.3333 0.0650
Bi ×3 at 0.3333 0.6667 0.1760
Bi ×3 at 0.0000 0.0000 0.0055
O ×9 at 0.1085 0.3495 0.2961
O ×9 at 0.7804 0.0936 0.1312
Volume 120.4 Å³ per formula unit, formation energy -15.97 eV per formula unit

LiAuSb
Space group F-43m (No. 216), 12 atoms in the conventional cell
Cell: a = 6.293 Å
Li ×4 at 0.7500 0.7500 0.2500
Sb ×4 at 0.5000 0.5000 0.0000
Au ×4 at 0.2500 0.7500 0.2500
Volume 62.3 Å³ per formula unit, formation energy -0.79 eV per formula unit

Cs3Ho2Br9
Space group R-3c (No. 167), 84 atoms in the conventional cell
Cell: a = 13.461 Å, c = 19.039 Å
Cs ×18 at 0.6620 0.6620 0.2500
Ho ×12 at 0.3333 0.6667 0.5183
Br ×18 at 0.4912 0.8246 0.9167
Br ×36 at 0.3401 0.8476 0.0821
Volume 497.9 Å³ per formula unit, formation energy -30.54 eV per formula unit